Relaxed crystal structures (computed, ±5 kJ/mol per atom)

NaInZrP2SO12
Space group Cc (No. 9), 72 atoms in the conventional cell
Cell: a = 15.235 Å, b = 8.773 Å, c = 9.096 Å, β = 124.56 °
Na ×4 at 0.2524 0.2728 0.4900; neighbours 6 O at 2.35–2.68 Å
Zr ×4 at 0.3929 0.2495 0.9352; neighbours 6 O at 2.03–2.13 Å
In ×4 at 0.1017 0.2603 0.0587; neighbours 6 O at 2.03–2.22 Å
P ×4 at 0.0008 0.4516 0.2537; neighbours 4 O at 1.51–1.55 Å
P ×4 at 0.3529 0.3963 0.2495; neighbours 4 O at 1.51–1.55 Å
S ×4 at 0.1469 0.9007 0.2521; neighbours 4 O at 1.45–1.48 Å
O ×4 at 0.9418 0.5609 0.0917; neighbours 1 P at 1.55 Å, 1 Zr at 2.03 Å
O ×4 at 0.0460 0.8468 0.0915; neighbours 1 S at 1.47 Å, 1 Zr at 2.10 Å
O ×4 at 0.8482 0.8584 0.0792; neighbours 1 P at 1.55 Å, 1 Zr at 2.03 Å
O ×4 at 0.5685 0.9608 0.9258; neighbours 1 P at 1.51 Å, 1 In at 2.03 Å
O ×4 at 0.4575 0.6525 0.9148; neighbours 1 P at 1.51 Å, 1 In at 2.04 Å
O ×4 at 0.6546 0.6375 0.9141; neighbours 1 S at 1.45 Å, 1 In at 2.18 Å
O ×4 at 0.4151 0.1411 0.7550; neighbours 1 P at 1.54 Å, 1 Zr at 2.08 Å, 1 Na at 2.55 Å
O ×4 at 0.3431 0.4286 0.7542; neighbours 1 P at 1.55 Å, 1 Zr at 2.08 Å, 1 Na at 2.41 Å
O ×4 at 0.2324 0.1772 0.7498; neighbours 1 S at 1.48 Å, 1 Zr at 2.13 Å, 1 Na at 2.68 Å
O ×4 at 0.0746 0.3431 0.2436; neighbours 1 P at 1.52 Å, 1 In at 2.08 Å, 1 Na at 2.42 Å
O ×4 at 0.1586 0.0643 0.2460; neighbours 1 S at 1.45 Å, 1 In at 2.22 Å, 1 Na at 2.59 Å
O ×4 at 0.2621 0.3191 0.2452; neighbours 1 P at 1.52 Å, 1 In at 2.10 Å, 1 Na at 2.35 Å
Volume 250.3 Å³ per formula unit, formation energy -4340 kJ/mol

BaH9IO5
Space group P-1 (No. 2), 32 atoms in the conventional cell
Cell: a = 6.250 Å, b = 8.020 Å, c = 8.049 Å, α = 90.11 °, β = 107.11 °, γ = 90.62 °
Ba ×2 at 0.3256 0.4585 0.2201; neighbours 8 O at 2.71–2.86 Å, 2 I at 3.65–4.37 Å
H ×2 at 0.9971 0.2243 0.9014; neighbours 1 O at 0.97 Å
H ×2 at 0.1380 0.3323 0.8125; neighbours 1 O at 0.98 Å
H ×2 at 0.2044 0.6611 0.8252; neighbours 1 O at 1.00 Å
H ×2 at 0.0329 0.2020 0.3320; neighbours 1 O at 0.97 Å
H ×2 at 0.1858 0.6690 0.5545; neighbours 1 O at 1.00 Å
H ×2 at 0.1825 0.3277 0.5477; neighbours 1 O at 1.00 Å
H ×2 at 0.3716 0.7697 0.9662; neighbours 1 O at 0.97 Å
H ×2 at 0.3547 0.2145 0.6804; neighbours 1 O at 0.97 Å
H ×2 at 0.3384 0.7752 0.4721; neighbours 1 O at 0.97 Å
I ×2 at 0.3327 0.0032 0.2137; neighbours 2 Ba at 3.65–4.37 Å
O ×2 at 0.0553 0.3367 0.8993; neighbours 2 H at 0.97 Å, 2 Ba at 2.80–2.83 Å
O ×2 at 0.0114 0.3191 0.3501; neighbours 1 H at 0.97 Å, 1 Ba at 2.71 Å
O ×2 at 0.3412 0.6549 0.9281; neighbours 2 H at 0.97–1.00 Å, 2 Ba at 2.84 Å
O ×2 at 0.2914 0.3255 0.6676; neighbours 2 H at 0.97–1.00 Å, 1 Ba at 2.86 Å
O ×2 at 0.3146 0.6617 0.5043; neighbours 2 H at 0.97–1.00 Å, 2 Ba at 2.82 Å
Volume 192.8 Å³ per formula unit, formation energy -2124 kJ/mol

Sm2Pt2O7
Space group Fd-3m (No. 227), 88 atoms in the conventional cell, origin choice 2
Cell: a = 10.263 Å
Sm ×16 at 0.0000 0.5000 0.5000; neighbours 8 O at 2.22–2.47 Å
Pt ×16 at 0.7500 0.2500 0.0000; neighbours 6 O at 2.02 Å
O ×48 at 0.6633 0.3750 0.8750; neighbours 2 Pt at 2.02 Å, 2 Sm at 2.47 Å
O ×8 at 0.3750 0.3750 0.8750; neighbours 4 Sm at 2.22 Å
Volume 135.1 Å³ per formula unit, formation energy -2324 kJ/mol